## Relaxed crystal structures (computed, ±0.03 eV per atom)

MgV4O6F6
Space group P1 (No. 1), 17 atoms in the conventional cell
Cell: a = 5.103 Å, b = 5.289 Å, c = 9.039 Å, α = 82.74 °, β = 84.06 °, γ = 61.90 °
Mg ×1 at 0.9819 0.8922 0.3205; neighbours 3 F at 1.93–2.16 Å, 2 O at 1.97 Å
V ×1 at 0.0086 0.0355 0.9810; neighbours 3 O at 1.65–1.99 Å, 3 F at 1.93–2.04 Å
V ×1 at 0.7170 0.7131 0.7577; neighbours 3 O at 1.65–2.05 Å, 3 F at 1.92–1.95 Å
V ×1 at 0.4509 0.3659 0.5471; neighbours 3 O at 1.64–1.92 Å, 2 F at 1.91–1.98 Å
V ×1 at 0.3334 0.2885 0.1958; neighbours 3 O at 1.64–1.90 Å, 2 F at 1.95–2.02 Å
O ×1 at 0.8949 0.9326 0.8461; neighbours 2 V at 1.65–2.05 Å
O ×1 at 0.2938 0.4925 0.3628; neighbours 2 V at 1.83–1.90 Å, 1 Mg at 1.97 Å
O ×1 at 0.5904 0.5348 0.6748; neighbours 2 V at 1.65–1.92 Å
O ×1 at 0.1079 0.1189 0.1644; neighbours 2 V at 1.82–1.94 Å, 1 Mg at 1.99 Å
O ×1 at 0.4611 0.0783 0.6435; neighbours 2 V at 1.64–1.97 Å
O ×1 at 0.5959 0.2515 0.0661; neighbours 2 V at 1.64–1.99 Å
F ×1 at 0.0447 0.6497 0.6104; neighbours 2 V at 1.95–1.98 Å
F ×1 at 0.0376 0.6884 0.1188; neighbours 2 V at 2.02–2.04 Å, 1 Mg at 2.16 Å
F ×1 at 0.4352 0.8269 0.9244; neighbours 2 V at 1.92–1.97 Å
F ×1 at 0.5817 0.9451 0.3214; neighbours 1 Mg at 1.93 Å, 1 V at 1.95 Å
F ×1 at 0.9953 0.3847 0.8791; neighbours 2 V at 1.93 Å
F ×1 at 0.8446 0.1888 0.4576; neighbours 1 V at 1.91 Å, 1 Mg at 1.94 Å
Volume 213.2 Å³ per formula unit, formation energy -47.51 eV per formula unit

MgV4O5F7
Space group P1 (No. 1), 17 atoms in the conventional cell
Cell: a = 5.104 Å, b = 5.431 Å, c = 7.211 Å, α = 94.35 °, β = 90.56 °, γ = 91.07 °
Mg ×1 at 0.9843 0.5890 0.1974; neighbours 3 O at 1.95–2.16 Å, 3 F at 1.98–2.14 Å
V ×1 at 0.5177 0.4924 0.4821; neighbours 2 O at 1.83–2.03 Å, 4 F at 1.95–2.08 Å
V ×1 at 0.4727 0.4850 0.9801; neighbours 3 O at 1.65–2.02 Å, 3 F at 1.98–2.06 Å
V ×1 at 0.0177 0.0021 0.5380; neighbours 2 O at 1.61–2.16 Å, 4 F at 1.90–2.03 Å
V ×1 at 0.9857 0.0294 0.0307; neighbours 3 O at 1.66–2.10 Å, 3 F at 1.90–2.05 Å
O ×1 at 0.1057 0.9875 0.7520; neighbours 2 V at 1.61–2.10 Å
O ×1 at 0.1696 0.3196 0.0610; neighbours 2 V at 1.82–1.89 Å, 1 Mg at 1.96 Å
O ×1 at 0.4200 0.4992 0.7550; neighbours 2 V at 1.65–2.03 Å
O ×1 at 0.6211 0.4958 0.2407; neighbours 2 V at 1.83–2.02 Å, 1 Mg at 1.95 Å
O ×1 at 0.9076 0.9777 0.2470; neighbours 2 V at 1.66–2.16 Å, 1 Mg at 2.16 Å
F ×1 at 0.1784 0.6831 0.4326; neighbours 1 Mg at 1.98 Å, 2 V at 2.03–2.08 Å
F ×1 at 0.2842 0.7925 0.0655; neighbours 2 V at 2.00–2.04 Å, 1 Mg at 2.14 Å
F ×1 at 0.3121 0.1853 0.4500; neighbours 2 V at 1.93–1.95 Å
F ×1 at 0.6967 0.8099 0.5516; neighbours 2 V at 1.93–1.96 Å
F ×1 at 0.6809 0.1823 0.9426; neighbours 2 V at 1.90–1.98 Å
F ×1 at 0.8127 0.6911 0.9571; neighbours 1 Mg at 2.05 Å, 2 V at 2.05 Å
F ×1 at 0.8329 0.3030 0.5486; neighbours 2 V at 1.90–2.00 Å
Volume 199.3 Å³ per formula unit, formation energy -48.58 eV per formula unit

MgV4O7F5
Space group P1 (No. 1), 17 atoms in the conventional cell
Cell: a = 5.035 Å, b = 5.310 Å, c = 8.752 Å, α = 72.96 °, β = 89.52 °, γ = 62.81 °
Mg ×1 at 0.2127 0.6046 0.3933; neighbours 4 F at 1.93–2.08 Å, 2 O at 2.02–2.21 Å
V ×1 at 0.2512 0.5150 0.7756; neighbours 3 O at 1.62–2.01 Å, 3 F at 1.88–2.16 Å
V ×1 at 0.9224 0.0257 0.9909; neighbours 4 O at 1.68–2.13 Å, 2 F at 2.03–2.28 Å
V ×1 at 0.5553 0.9788 0.5207; neighbours 3 O at 1.64–2.23 Å, 3 F at 1.99–2.06 Å
V ×1 at 0.7974 0.4498 0.2437; neighbours 4 O at 1.65–1.94 Å, 2 F at 2.12–2.19 Å
O ×1 at 0.6399 0.2755 0.4194; neighbours 2 V at 1.80–1.91 Å, 1 Mg at 2.02 Å
O ×1 at 0.6764 0.2431 0.8201; neighbours 2 V at 1.68–1.92 Å
O ×1 at 0.1563 0.2596 0.3263; neighbours 2 V at 1.65–2.23 Å, 1 Mg at 2.21 Å
O ×1 at 0.8137 0.7418 0.6783; neighbours 2 V at 1.64–2.01 Å
O ×1 at 0.8299 0.7509 0.0671; neighbours 2 V at 1.68–1.94 Å
O ×1 at 0.7807 0.2334 0.1172; neighbours 2 V at 1.71–1.84 Å
O ×1 at 0.2297 0.7387 0.8724; neighbours 2 V at 1.62–2.13 Å
F ×1 at 0.2578 0.2820 0.6095; neighbours 2 V at 1.99–2.16 Å, 1 Mg at 2.08 Å
F ×1 at 0.1927 0.2170 0.9279; neighbours 2 V at 1.88–2.03 Å
F ×1 at 0.7726 0.7536 0.3740; neighbours 1 Mg at 1.97 Å, 2 V at 1.99–2.19 Å
F ×1 at 0.3286 0.7537 0.1900; neighbours 1 Mg at 1.93 Å, 2 V at 2.12–2.28 Å
F ×1 at 0.3079 0.7519 0.5572; neighbours 1 Mg at 1.98 Å, 2 V at 2.06 Å
Volume 196.8 Å³ per formula unit, formation energy -46.13 eV per formula unit